Crystal structures (calculated, ±0.03 eV per atom)

### MgMo2WTe4S2
Space group P-6m2 (No. 187), 10 atoms in the conventional cell
Cell: a = 3.367 Å, c = 23.032 Å
Mg ×1 at 0.6667 0.3333 0.5000; neighbours 2 Te at 3.09 Å, 6 Mg at 3.37 Å
Te ×2 at 0.6667 0.3333 0.6343; neighbours 3 Mo at 2.69 Å, 1 Mg at 3.09 Å
Te ×2 at 0.6667 0.3333 0.2043; neighbours 3 Mo at 2.69 Å
Mo ×2 at 0.3333 0.6667 0.7148; neighbours 6 Te at 2.69 Å, 6 Mo at 3.37 Å
W ×1 at 0.6667 0.3333 0.0000; neighbours 6 S at 2.45 Å
S ×2 at 0.3333 0.6667 0.0651; neighbours 3 W at 2.45 Å
Volume 226.1 Å³ per formula unit, formation energy -3.78 eV per formula unit

### DyCl2
Space group Pbca (No. 61), 24 atoms in the conventional cell
Cell: a = 6.777 Å, b = 13.333 Å, c = 7.015 Å
Dy ×8 at 0.2337 0.3875 0.5423; neighbours 7 Cl at 2.80–2.94 Å
Cl ×8 at 0.3552 0.2960 0.8874; neighbours 3 Dy at 2.80–2.88 Å
Cl ×8 at 0.0012 0.0286 0.7369; neighbours 4 Dy at 2.89–2.94 Å
Volume 79.2 Å³ per formula unit, formation energy -7.12 eV per formula unit